## Crystal structures (computed, ±0.9 kcal/mol per atom)

### KTiCl3
Space group P6_3 (No. 173), 30 atoms in the conventional cell
Cell: a = 11.975 Å, c = 6.188 Å
K ×6 at 0.9934 0.3218 0.2159; neighbours 8 Cl at 3.14–3.87 Å
Ti ×2 at 0.0000 0.0000 0.0514; neighbours 6 Cl at 2.52 Å
Ti ×2 at 0.3333 0.6667 0.3494; neighbours 6 Cl at 2.52 Å
Ti ×2 at 0.3333 0.6667 0.8465; neighbours 6 Cl at 2.52 Å
Cl ×6 at 0.8053 0.2884 0.5963; neighbours 2 Ti at 2.52 Å, 2 K at 3.14 Å
Cl ×6 at 0.4774 0.6273 0.5973; neighbours 2 Ti at 2.52 Å, 3 K at 3.19–3.87 Å
Cl ×6 at 0.1620 0.9910 0.8020; neighbours 2 Ti at 2.52 Å, 3 K at 3.19–3.54 Å
Volume 128.1 Å³ per formula unit, formation energy -227 kcal/mol

### K3TiCl6
Space group P2_1/c (No. 14), 40 atoms in the conventional cell
Cell: a = 12.486 Å, b = 7.475 Å, c = 11.908 Å, β = 107.76 °
K ×4 at 0.1806 0.5729 0.8803; neighbours 8 Cl at 3.08–3.36 Å
K ×4 at 0.1833 0.4342 0.2349; neighbours 8 Cl at 2.99–3.60 Å
K ×4 at 0.5933 0.4454 0.3558; neighbours 9 Cl at 3.15–3.77 Å
Ti ×2 at 0.0000 0.0000 0.0000; neighbours 6 Cl at 2.39–2.46 Å
Ti ×2 at 0.5000 0.0000 0.5000; neighbours 6 Cl at 2.36–2.49 Å
Cl ×4 at 0.8560 0.7960 0.0094; neighbours 1 Ti at 2.39 Å, 4 K at 3.15–3.77 Å
Cl ×4 at 0.1508 0.7930 0.1033; neighbours 1 Ti at 2.46 Å, 4 K at 3.07–3.36 Å
Cl ×4 at 0.0006 0.1338 0.1882; neighbours 1 Ti at 2.45 Å, 4 K at 3.08–3.13 Å
Cl ×4 at 0.4052 0.7246 0.4002; neighbours 1 Ti at 2.49 Å, 5 K at 3.13–3.60 Å
Cl ×4 at 0.6207 0.9946 0.3815; neighbours 1 Ti at 2.36 Å, 4 K at 3.19–3.39 Å
Cl ×4 at 0.3705 0.3182 0.8488; neighbours 1 Ti at 2.43 Å, 4 K at 2.99–3.39 Å
Volume 264.6 Å³ per formula unit, formation energy -499 kcal/mol

### K3TiCl6
Space group P2_1/c (No. 14), 40 atoms in the conventional cell
Cell: a = 13.346 Å, b = 6.913 Å, c = 13.503 Å, β = 117.96 °
K ×4 at 0.2028 0.9864 0.0456; neighbours 7 Cl at 2.98–3.27 Å
K ×4 at 0.5661 0.5015 0.6991; neighbours 8 Cl at 3.02–3.89 Å
K ×4 at 0.1550 0.1243 0.2968; neighbours 8 Cl at 2.98–3.92 Å
Ti ×2 at 0.0000 0.0000 0.5000; neighbours 6 Cl at 2.38–2.46 Å
Ti ×2 at 0.5000 0.5000 0.0000; neighbours 6 Cl at 2.36–2.48 Å
Cl ×4 at 0.1937 0.3992 0.1299; neighbours 1 Ti at 2.45 Å, 3 K at 3.02–3.17 Å
Cl ×4 at 0.9792 0.2930 0.3889; neighbours 1 Ti at 2.46 Å, 4 K at 3.13–3.34 Å
Cl ×4 at 0.3814 0.5564 0.7963; neighbours 1 Ti at 2.48 Å, 5 K at 3.11–3.89 Å
Cl ×4 at 0.3830 0.2873 0.4856; neighbours 1 Ti at 2.48 Å, 4 K at 3.12–3.27 Å
Cl ×4 at 0.6215 0.1930 0.4588; neighbours 1 Ti at 2.36 Å, 4 K at 3.12–3.92 Å
Cl ×4 at 0.0615 0.8223 0.3875; neighbours 1 Ti at 2.38 Å, 3 K at 2.98–3.11 Å
Volume 275.1 Å³ per formula unit, formation energy -493 kcal/mol

### K3TmCl6
Space group P2_1/c (No. 14), 40 atoms in the conventional cell
Cell: a = 12.894 Å, b = 7.665 Å, c = 12.360 Å, β = 110.32 °
K ×4 at 0.6870 0.5515 0.7328; neighbours 8 Cl at 2.96–3.79 Å
K ×4 at 0.8899 0.9542 0.6260; neighbours 8 Cl at 3.15–3.94 Å
K ×4 at 0.6776 0.0811 0.8913; neighbours 8 Cl at 3.05–3.56 Å
Tm ×2 at 0.5000 0.0000 0.5000; neighbours 6 Cl at 2.59–2.62 Å
Tm ×2 at 0.0000 0.0000 0.0000; neighbours 6 Cl at 2.57–2.64 Å
Cl ×4 at 0.8994 0.5311 0.6464; neighbours 1 Tm at 2.58 Å, 4 K at 3.22–3.55 Å
Cl ×4 at 0.6444 0.7338 0.9995; neighbours 1 Tm at 2.59 Å, 4 K at 3.08–3.79 Å
Cl ×4 at 0.6676 0.1988 0.6096; neighbours 1 Tm at 2.61 Å, 4 K at 3.07–3.56 Å
Cl ×4 at 0.5011 0.3691 0.8048; neighbours 1 Tm at 2.62 Å, 4 K at 3.08–3.35 Å
Cl ×4 at 0.8440 0.8319 0.8483; neighbours 1 Tm at 2.57 Å, 4 K at 2.96–3.94 Å
Cl ×4 at 0.8932 0.2950 0.9249; neighbours 1 Tm at 2.64 Å, 4 K at 3.13–3.49 Å
Volume 286.4 Å³ per formula unit, formation energy -567 kcal/mol

### K3TmCl6
Space group Fm-3m (No. 225), 40 atoms in the conventional cell
Cell: a = 10.927 Å
K ×8 at 0.7500 0.7500 0.2500; neighbours 12 Cl at 3.87 Å
K ×4 at 0.0000 0.0000 0.0000; neighbours 6 Cl at 2.89 Å
Tm ×4 at 0.0000 0.5000 0.0000; neighbours 6 Cl at 2.57 Å
Cl ×24 at 0.2355 0.0000 0.5000; neighbours 1 Tm at 2.57 Å, 5 K at 2.89–3.87 Å
Volume 326.2 Å³ per formula unit, formation energy -545 kcal/mol
Same arrangement of atoms: K3EuCl6, Rb3ScBr6, Rb3LuF6, Rb3TlBr6

### K2UCl5
Space group Pnma (No. 62), 32 atoms in the conventional cell
Cell: a = 12.619 Å, b = 8.708 Å, c = 7.894 Å
K ×8 at 0.6723 0.0046 0.9525; neighbours 9 Cl at 3.13–3.94 Å
U ×4 at 0.4944 0.7500 0.5767; neighbours 7 Cl at 2.78–2.85 Å
Cl ×8 at 0.5821 0.9564 0.3339; neighbours 2 U at 2.82–2.85 Å, 3 K at 3.25–3.94 Å
Cl ×4 at 0.3191 0.7500 0.3638; neighbours 1 U at 2.78 Å, 4 K at 3.23–3.29 Å
Cl ×4 at 0.5065 0.2500 0.0687; neighbours 1 U at 2.80 Å, 4 K at 3.13–3.17 Å
Cl ×4 at 0.7087 0.7500 0.6705; neighbours 1 U at 2.80 Å, 4 K at 3.13–3.18 Å
Volume 216.9 Å³ per formula unit, formation energy -427 kcal/mol